# Crystal structures (computed, from a machine-learned potential, ±0.05 eV/atom)

PtHg3
Space group I4/mmm (No. 139), 8 atoms in the conventional cell
Cell: a = 4.104 Å, c = 8.809 Å
Hg ×4 at 0.5000 0.0000 0.7500; neighbours 8 Hg at 2.90–3.01 Å, 4 Pt at 3.01 Å
Hg ×2 at 0.0000 0.0000 0.5000; neighbours 4 Pt at 2.90 Å, 8 Hg at 3.01 Å
Pt ×2 at 0.0000 0.0000 0.0000; neighbours 12 Hg at 2.90–3.01 Å
Volume 74.2 Å³ per formula unit, formation energy -0.002 eV/atom

CoW2O7
Space group P2_1/c (No. 14), 80 atoms in the conventional cell
Cell: a = 6.847 Å, b = 15.722 Å, c = 11.642 Å, β = 102.58 °
Co ×4 at 0.9290 0.6654 0.4377; neighbours 6 O at 1.97–2.25 Å
Co ×4 at 0.5564 0.7580 0.2688; neighbours 6 O at 1.99–2.21 Å
W ×4 at 0.7137 0.8503 0.5452; neighbours 4 O at 1.71–1.90 Å
W ×4 at 0.1147 0.0088 0.8093; neighbours 5 O at 1.71–2.09 Å
W ×4 at 0.0131 0.6957 0.7149; neighbours 5 O at 1.72–1.99 Å
W ×4 at 0.5323 0.1095 0.9983; neighbours 5 O at 1.74–2.21 Å
O ×4 at 0.8050 0.9501 0.5848; neighbours 1 W at 1.71 Å
O ×4 at 0.5411 0.8186 0.6305; neighbours 1 W at 1.77 Å, 1 Co at 1.99 Å
O ×4 at 0.6030 0.8472 0.3934; neighbours 1 W at 1.77 Å, 1 Co at 1.99 Å
O ×4 at 0.7575 0.3344 0.5277; neighbours 1 W at 1.74 Å, 1 Co at 2.10 Å
O ×4 at 0.4208 0.3630 0.3510; neighbours 1 W at 1.77 Å, 1 Co at 2.19 Å
O ×4 at 0.3926 0.3406 0.5922; neighbours 1 W at 1.78 Å, 2 Co at 2.16–2.21 Å
O ×4 at 0.0663 0.4398 0.6611; neighbours 1 W at 1.74 Å, 1 Co at 2.02 Å
O ×4 at 0.7417 0.4512 0.7660; neighbours 1 W at 1.71 Å
O ×4 at 0.6735 0.4998 0.5422; neighbours 3 W at 1.98–2.21 Å
O ×4 at 0.9967 0.9047 0.3017; neighbours 2 W at 1.89–1.92 Å
O ×4 at 0.8718 0.7417 0.2973; neighbours 1 W at 1.80 Å, 2 Co at 2.00–2.13 Å
O ×4 at 0.9206 0.7329 0.0722; neighbours 2 W at 1.90–1.99 Å, 1 Co at 2.25 Å
O ×4 at 0.2601 0.7741 0.2527; neighbours 1 W at 1.72 Å, 1 Co at 2.01 Å
O ×4 at 0.9554 0.8887 0.0931; neighbours 2 W at 1.92–2.09 Å, 1 Co at 1.97 Å
Volume 152.9 Å³ per formula unit, formation energy -1.914 eV/atom